# Relaxed crystal structures (computed, machine-learned potential, ±0.03 eV/atom)

LiMn3O4F2
Space group P1 (No. 1), 10 atoms in the conventional cell
Cell: a = 4.962 Å, b = 5.078 Å, c = 5.293 Å, α = 113.89 °, β = 94.10 °, γ = 117.72 °
Li ×1 at 0.3401 0.7251 0.0984; neighbours 2 F at 1.93 Å, 3 O at 1.99–2.43 Å
Mn ×1 at 0.8651 0.7070 0.5601; neighbours 4 O at 1.86–2.05 Å, 2 F at 2.03–2.37 Å
Mn ×1 at 0.6544 0.2696 0.9247; neighbours 4 O at 1.87–2.07 Å, 2 F at 2.01–2.52 Å
Mn ×1 at 0.1699 0.3367 0.4871; neighbours 4 O at 1.86–2.08 Å, 2 F at 2.05–2.17 Å
O ×1 at 0.2738 0.1833 0.7206; neighbours 3 Mn at 1.86–2.05 Å
O ×1 at 0.0242 0.4887 0.2645; neighbours 3 Mn at 1.91–1.97 Å, 1 Li at 1.99 Å
O ×1 at 0.5661 0.7791 0.7173; neighbours 3 Mn at 1.86–2.07 Å, 1 Li at 2.43 Å
O ×1 at 0.9243 0.4919 0.7538; neighbours 3 Mn at 1.87–2.08 Å, 1 Li at 2.10 Å
F ×1 at 0.4151 0.1687 0.1981; neighbours 1 Li at 1.93 Å, 3 Mn at 2.01–2.37 Å
F ×1 at 0.7670 0.8496 0.2755; neighbours 1 Li at 1.94 Å, 3 Mn at 2.03–2.52 Å
Volume 102.2 Å³ per formula unit, formation energy -2.267 eV/atom

Li7MnO3F3
Space group P1 (No. 1), 28 atoms in the conventional cell
Cell: a = 5.385 Å, b = 5.923 Å, c = 9.774 Å, α = 104.98 °, β = 90.56 °, γ = 112.35 °
Li ×1 at 0.9959 0.6702 0.7684; neighbours 3 F at 1.83–2.04 Å, 1 O at 1.87 Å
Li ×1 at 0.4910 0.6382 0.2533; neighbours 3 O at 1.89–1.95 Å, 1 F at 2.01 Å
Li ×1 at 0.5015 0.6368 0.6036; neighbours 2 F at 1.86–1.89 Å, 2 O at 1.93–2.02 Å
Li ×1 at 0.9993 0.3519 0.8791; neighbours 3 F at 1.83–2.02 Å, 1 O at 1.88 Å
Li ×1 at 0.0373 0.3222 0.5541; neighbours 2 O at 1.81–1.99 Å, 2 F at 1.92–1.93 Å
Li ×1 at 0.5338 0.3817 0.0485; neighbours 2 F at 1.82–1.93 Å, 2 O at 1.89–2.07 Å
Li ×1 at 0.9233 0.9594 0.3347; neighbours 3 O at 2.00–2.15 Å, 1 F at 2.24 Å
Li ×1 at 0.4822 0.7081 0.9466; neighbours 2 O at 1.81–1.97 Å, 2 F at 1.85–2.28 Å
Li ×1 at 0.9444 0.6407 0.4580; neighbours 2 F at 1.83–2.03 Å, 2 O at 1.86–2.08 Å
Li ×1 at 0.9924 0.6297 0.1116; neighbours 2 F at 1.85–1.89 Å, 2 O at 1.87–1.99 Å
Li ×1 at 0.4988 0.3649 0.3829; neighbours 4 O at 1.91–1.99 Å
Li ×1 at 0.4757 0.3236 0.7296; neighbours 3 F at 1.86–1.96 Å, 1 O at 1.88 Å
Li ×1 at 0.0535 0.3631 0.2620; neighbours 2 O at 1.81–1.87 Å, 2 F at 1.87–2.20 Å
Li ×1 at 0.5809 0.0733 0.1856; neighbours 3 O at 1.99–2.10 Å, 1 F at 2.11 Å
Mn ×1 at 0.0439 0.9977 0.0347; neighbours 3 O at 1.97–2.11 Å, 2 F at 2.31–2.48 Å
Mn ×1 at 0.5257 0.0222 0.4882; neighbours 3 O at 1.97–2.11 Å, 2 F at 2.39–2.49 Å
O ×1 at 0.3306 0.2662 0.1918; neighbours 5 Li at 1.87–2.06 Å, 1 Mn at 2.02 Å
O ×1 at 0.1465 0.7097 0.9507; neighbours 4 Li at 1.81–1.88 Å, 1 Mn at 1.97 Å
O ×1 at 0.6605 0.7426 0.4423; neighbours 5 Li at 1.86–2.03 Å, 1 Mn at 2.00 Å
O ×1 at 0.7133 0.7753 0.1222; neighbours 6 Li at 1.89–2.15 Å, 1 Mn at 2.11 Å
O ×1 at 0.3363 0.2523 0.5390; neighbours 4 Li at 1.81–2.02 Å, 1 Mn at 1.97 Å
O ×1 at 0.8008 0.2473 0.3763; neighbours 6 Li at 1.81–2.08 Å, 1 Mn at 2.11 Å
F ×1 at 0.1748 0.6866 0.6110; neighbours 4 Li at 1.83–1.92 Å
F ×1 at 0.8104 0.2822 0.7057; neighbours 4 Li at 1.83–2.04 Å, 1 Mn at 2.39 Å
F ×1 at 0.2977 0.2736 0.8877; neighbours 4 Li at 1.82–2.28 Å, 1 Mn at 2.48 Å
F ×1 at 0.8267 0.2708 0.0525; neighbours 5 Li at 1.89–2.20 Å, 1 Mn at 2.31 Å
F ×1 at 0.1608 0.7139 0.2940; neighbours 5 Li at 1.85–2.24 Å, 1 Mn at 2.49 Å
F ×1 at 0.6619 0.6953 0.7860; neighbours 4 Li at 1.85–1.96 Å
Volume 138.2 Å³ per formula unit, formation energy -2.432 eV/atom

Li2MnO2F
Space group P-1 (No. 2), 24 atoms in the conventional cell
Cell: a = 4.993 Å, b = 5.089 Å, c = 9.709 Å, α = 84.73 °, β = 77.97 °, γ = 61.09 °
Li ×1 at 0.0000 0.5000 0.0000; neighbours 4 O at 2.02–2.32 Å, 2 F at 2.05 Å
Li ×1 at 0.5000 0.5000 0.5000; neighbours 2 F at 2.00 Å, 4 O at 2.06–2.11 Å
Li ×2 at 0.1352 0.1786 0.5044; neighbours 4 O at 2.02–2.30 Å, 2 F at 2.05–2.15 Å
Li ×2 at 0.2968 0.8796 0.9981; neighbours 4 O at 1.93–2.15 Å, 2 F at 2.07–2.33 Å
Li ×2 at 0.0525 0.8604 0.7462; neighbours 4 O at 1.97–2.13 Å, 2 F at 2.05–2.23 Å
Mn ×2 at 0.7619 0.5007 0.7529; neighbours 4 O at 1.87–2.06 Å, 2 F at 2.01–2.28 Å, 1 Mn at 2.82 Å
Mn ×2 at 0.4069 0.1716 0.7497; neighbours 4 O at 1.89–1.96 Å, 2 F at 2.17–2.20 Å, 1 Mn at 2.82 Å
O ×2 at 0.0568 0.1781 0.8729; neighbours 2 Mn at 1.89–2.06 Å, 4 Li at 1.93–2.13 Å
O ×2 at 0.3195 0.1557 0.1453; neighbours 2 Mn at 1.91–1.94 Å, 4 Li at 1.97–2.32 Å
O ×2 at 0.1227 0.4820 0.6380; neighbours 2 Mn at 1.87–1.96 Å, 4 Li at 2.08–2.17 Å
O ×2 at 0.2422 0.7936 0.3592; neighbours 2 Mn at 1.93 Å, 4 Li at 2.02–2.30 Å
F ×2 at 0.5599 0.1606 0.3873; neighbours 4 Li at 2.00–2.15 Å, 2 Mn at 2.17–2.28 Å
F ×2 at 0.6233 0.4765 0.1218; neighbours 2 Mn at 2.01–2.20 Å, 4 Li at 2.05–2.33 Å
Volume 52.8 Å³ per formula unit, formation energy -2.429 eV/atom

LiMn2O3F
Space group Pnma (No. 62), 28 atoms in the conventional cell
Cell: a = 10.479 Å, b = 5.852 Å, c = 5.300 Å
Li ×4 at 0.7901 0.7500 0.8145; neighbours 1 F at 1.81 Å, 3 O at 2.00–2.06 Å
Mn ×4 at 0.5007 0.2500 0.9827; neighbours 5 O at 1.93–2.18 Å, 1 F at 2.25 Å
Mn ×4 at 0.5000 0.5000 0.5000; neighbours 4 O at 1.88–1.94 Å, 2 F at 2.23 Å
O ×8 at 0.5843 0.0118 0.1742; neighbours 3 Mn at 1.93–1.96 Å, 1 Li at 2.06 Å
O ×4 at 0.5956 0.2500 0.6163; neighbours 3 Mn at 1.88–2.18 Å, 1 Li at 2.00 Å
F ×4 at 0.6313 0.7500 0.6820; neighbours 1 Li at 1.81 Å, 3 Mn at 2.23–2.25 Å
Volume 81.3 Å³ per formula unit, formation energy -2.258 eV/atom